# Polymorphs of Cs2LiInCl6 (calculated, ±6 kJ/mol)

A) Fm-3m, 263.4 Å³ per formula unit, relative energy 5.5 kJ/mol
   Cs: 12 Cl at 3.60 Å
   Li: 6 Cl at 2.58 Å
   In: 6 Cl at 2.51 Å
   Cl: 1 In at 2.51 Å, 1 Li at 2.58 Å, 4 Cs at 3.60 Å
B) R-3m, 268.8 Å³ per formula unit, relative energy 0.0 kJ/mol
   Cs: 12 Cl at 3.61–3.68 Å
   Cs: 12 Cl at 3.61–3.67 Å
   Li: 6 Cl at 2.53–2.59 Å
   In: 6 Cl at 2.50 Å
   In: 6 Cl at 2.50 Å
   Cl: 1 In at 2.50 Å, 1 Li at 2.53 Å, 4 Cs at 3.61–3.68 Å
   Cl: 1 In at 2.50 Å, 1 Li at 2.59 Å, 4 Cs at 3.61–3.66 Å